Relaxed crystal structures (calculated, ±0.05 eV/atom)

BaH2O2
Space group P2_1/c (No. 14), 40 atoms in the conventional cell
Cell: a = 6.901 Å, b = 8.061 Å, c = 10.635 Å, β = 123.62 °
Ba ×4 at 0.8560 0.8748 0.6016
Ba ×4 at 0.4139 0.9638 0.1644
H ×4 at 0.1863 0.0980 0.7915
H ×4 at 0.6926 0.1558 0.4657
H ×4 at 0.6768 0.2624 0.6313
H ×4 at 0.0442 0.2558 0.0972
O ×4 at 0.2043 0.0249 0.8701
O ×4 at 0.7607 0.1462 0.4061
O ×4 at 0.6138 0.1517 0.6018
O ×4 at 0.2085 0.2427 0.1746
Volume 61.6 Å³ per formula unit, formation energy -1.999 eV/atom

BaH2O2
Space group P1 (No. 1), 40 atoms in the conventional cell
Cell: a = 7.019 Å, b = 7.706 Å, c = 9.166 Å, α = 88.79 °, β = 83.65 °, γ = 88.43 °
Ba ×1 at 0.7457 0.8855 0.9226
Ba ×1 at 0.2539 0.6444 0.3878
Ba ×1 at 0.2152 0.1274 0.1043
Ba ×1 at 0.7536 0.3413 0.6186
Ba ×1 at 0.6913 0.9491 0.3459
Ba ×1 at 0.2073 0.5310 0.8110
Ba ×1 at 0.2820 0.0372 0.6872
Ba ×1 at 0.7880 0.4375 0.1844
H ×1 at 0.8037 0.9424 0.6324
H ×1 at 0.1430 0.5944 0.1063
H ×1 at 0.3493 0.1027 0.3867
H ×1 at 0.6777 0.4897 0.8927
H ×1 at 0.5402 0.2023 0.2008
H ×1 at 0.1117 0.3105 0.4848
H ×1 at 0.2420 0.8114 0.9948
H ×1 at 0.7402 0.6376 0.4654
H ×1 at 0.9161 0.2653 0.8942
H ×1 at 0.4077 0.3225 0.4594
H ×1 at 0.9678 0.7575 0.2129
H ×1 at 0.5593 0.7388 0.6320
H ×1 at 0.0512 0.1076 0.3865
H ×1 at 0.5299 0.2507 0.9231
H ×1 at 0.9549 0.7334 0.6068
H ×1 at 0.4687 0.7170 0.1035
O ×1 at 0.6734 0.9903 0.6409
O ×1 at 0.1696 0.4714 0.1186
O ×1 at 0.2967 0.9874 0.3868
O ×1 at 0.8123 0.5155 0.8862
O ×1 at 0.5996 0.1488 0.1114
O ×1 at 0.1629 0.3591 0.5691
O ×1 at 0.3499 0.8354 0.9223
O ×1 at 0.8681 0.6350 0.4112
O ×1 at 0.9952 0.1607 0.8805
O ×1 at 0.5223 0.2920 0.3947
O ×1 at 0.0085 0.8277 0.1274
O ×1 at 0.5063 0.6396 0.5891
O ×1 at 0.9554 0.1914 0.3575
O ×1 at 0.4620 0.2789 0.8389
O ×1 at 0.0318 0.7953 0.6688
O ×1 at 0.5563 0.7105 0.1779
Volume 61.6 Å³ per formula unit, formation energy -1.999 eV/atom

BaH18O10
Space group P2_1/c (No. 14), 116 atoms in the conventional cell
Cell: a = 9.176 Å, b = 11.023 Å, c = 12.731 Å, β = 97.17 °
Ba ×4 at 0.0486 0.7527 0.2090
H ×4 at 0.2720 0.9592 0.4979
H ×4 at 0.4294 0.1311 0.4148
H ×4 at 0.3805 0.7746 0.3043
H ×4 at 0.7846 0.5101 0.4723
H ×4 at 0.7751 0.9106 0.5421
H ×4 at 0.2362 0.5486 0.5542
H ×4 at 0.2890 0.2844 0.4051
H ×4 at 0.5429 0.2366 0.4013
H ×4 at 0.6680 0.6947 0.3205
H ×4 at 0.1567 0.7390 0.4732
H ×4 at 0.6425 0.2597 0.1431
H ×4 at 0.3518 0.6093 0.1675
H ×4 at 0.1799 0.4968 0.8196
H ×4 at 0.1655 0.3935 0.1641
H ×4 at 0.1836 0.4129 0.2203
H ×4 at 0.7059 0.8028 0.8759
H ×4 at 0.8238 0.5336 0.2998
H ×4 at 0.0116 0.2513 0.0441
O ×4 at 0.4435 0.2059 0.3774
O ×4 at 0.1920 0.1844 0.9171
O ×4 at 0.4918 0.4787 0.2916
O ×4 at 0.7429 0.1230 0.3735
O ×4 at 0.7305 0.2522 0.4046
O ×4 at 0.0736 0.7368 0.4165
O ×4 at 0.2812 0.4842 0.9408
O ×4 at 0.4469 0.4904 0.3762
O ×4 at 0.8853 0.5072 0.2482
O ×4 at 0.8744 0.7080 0.0379
Volume 319.4 Å³ per formula unit, formation energy -0.737 eV/atom

BaH2O2
Space group P2_1/c (No. 14), 40 atoms in the conventional cell
Cell: a = 7.478 Å, b = 7.587 Å, c = 10.872 Å, β = 125.78 °
Ba ×4 at 0.8276 0.9119 0.0943
Ba ×4 at 0.4288 0.9702 0.6544
H ×4 at 0.1956 0.1107 0.2907
H ×4 at 0.7613 0.2099 0.8157
H ×4 at 0.6808 0.2732 0.1143
H ×4 at 0.0701 0.2418 0.5941
O ×4 at 0.2008 0.0347 0.3652
O ×4 at 0.7968 0.1578 0.9090
O ×4 at 0.6044 0.1764 0.1227
O ×4 at 0.2226 0.2319 0.6818
Volume 62.6 Å³ per formula unit, formation energy -1.991 eV/atom

BaH8O5
Space group Pnma (No. 62), 56 atoms in the conventional cell
Cell: a = 7.553 Å, b = 11.283 Å, c = 5.932 Å
Ba ×4 at 0.4611 0.2500 0.5757
H ×8 at 0.4626 0.5271 0.7551
H ×8 at 0.6727 0.5858 0.9857
H ×8 at 0.8029 0.5264 0.1672
H ×8 at 0.4538 0.8186 0.9034
O ×8 at 0.5609 0.5814 0.7440
O ×8 at 0.7313 0.5987 0.1343
O ×4 at 0.6008 0.2500 0.0179
Volume 126.4 Å³ per formula unit, formation energy -1.454 eV/atom

BaH4O6
Space group C2/c (No. 15), 44 atoms in the conventional cell
Cell: a = 10.310 Å, b = 5.012 Å, c = 9.850 Å, β = 112.70 °
Ba ×4 at 0.0000 0.0358 0.2500
H ×8 at 0.1838 0.5251 0.4229
H ×8 at 0.9043 0.4390 0.4850
O ×8 at 0.8427 0.9761 0.4191
O ×8 at 0.7889 0.7934 0.3136
O ×8 at 0.0857 0.5472 0.4137
Volume 117.4 Å³ per formula unit, formation energy -1.141 eV/atom